Mixtures of solids and their lowest-energy products at 0 K (calculated, from a machine-learned potential)

MoO3 + Nb2O5: no products of lower energy found
2 Ac2O3 + 4 CrO3 ⟶ 3 O2 + 4 AcCrO3   -2.39 ± 0.5 eV
PbCl4 + 4 Tl ⟶ Pb + 4 TlCl   -4.81 ± 0.18 eV
AuF3 + Sm ⟶ Au + SmF3   -13.71 ± 0.1 eV
RhF3 + VF5: no products of lower energy found
Cr2O3 + Fe: no products of lower energy found
FeCl3 + DyCl3: no products of lower energy found
RhI3 + AlI3: no products of lower energy found
2 PBr5 + 5 Be ⟶ 2 P + 5 BeBr2   -14.39 ± 0.3 eV
PbF2 + Tc: no products of lower energy found